# Relaxed crystal structures (computed, machine-learned potential, ±0.03 eV/atom)

FePO4
Space group P3_121 (No. 152), 18 atoms in the conventional cell
Cell: a = 5.001 Å, c = 11.212 Å
Fe ×3 at 0.5447 0.5447 0.5000; neighbours 4 O at 1.85 Å
P ×3 at 0.5477 0.5477 0.0000; neighbours 4 O at 1.53 Å
O ×6 at 0.2679 0.4074 0.6274; neighbours 1 P at 1.53 Å, 1 Fe at 1.86 Å
O ×6 at 0.4171 0.3232 0.8948; neighbours 1 P at 1.53 Å, 1 Fe at 1.85 Å
Volume 80.9 Å³ per formula unit, formation energy -2.190 eV/atom

FeP3O9
Space group P2_12_12_1 (No. 19), 52 atoms in the conventional cell
Cell: a = 8.342 Å, b = 8.447 Å, c = 8.487 Å
Fe ×4 at 0.3666 0.1404 0.3536; neighbours 6 O at 1.97–2.04 Å
P ×4 at 0.1807 0.4879 0.8120; neighbours 4 O at 1.48–1.59 Å
P ×4 at 0.2026 0.8050 0.4510; neighbours 4 O at 1.48–1.59 Å
P ×4 at 0.5326 0.1791 0.6906; neighbours 4 O at 1.48–1.60 Å
O ×4 at 0.1341 0.1870 0.3640; neighbours 1 P at 1.49 Å, 1 Fe at 1.98 Å
O ×4 at 0.4581 0.2251 0.8552; neighbours 2 P at 1.58 Å
O ×4 at 0.4007 0.3722 0.3811; neighbours 1 P at 1.48 Å, 1 Fe at 1.99 Å
O ×4 at 0.4042 0.1222 0.5841; neighbours 1 P at 1.48 Å, 1 Fe at 1.99 Å
O ×4 at 0.5999 0.0954 0.3207; neighbours 1 P at 1.49 Å, 1 Fe at 2.00 Å
O ×4 at 0.6439 0.0350 0.7439; neighbours 2 P at 1.59 Å
O ×4 at 0.6558 0.6614 0.3843; neighbours 1 P at 1.48 Å, 1 Fe at 2.04 Å
O ×4 at 0.6904 0.4142 0.1367; neighbours 1 P at 1.48 Å, 1 Fe at 1.97 Å
O ×4 at 0.7189 0.1333 0.0506; neighbours 2 P at 1.58 Å
Volume 149.5 Å³ per formula unit, formation energy -2.321 eV/atom

FeP2O7
Space group P-1 (No. 2), 20 atoms in the conventional cell
Cell: a = 6.390 Å, b = 6.456 Å, c = 6.839 Å, α = 67.83 °, β = 67.34 °, γ = 78.94 °
Fe ×2 at 0.3191 0.7113 0.4712; neighbours 6 O at 1.90–2.14 Å
P ×2 at 0.2244 0.2504 0.4260; neighbours 4 O at 1.50–1.60 Å
P ×2 at 0.7223 0.6436 0.0481; neighbours 4 O at 1.50–1.57 Å
O ×2 at 0.4980 0.7561 0.1482; neighbours 1 P at 1.51 Å, 1 Fe at 1.99 Å
O ×2 at 0.7876 0.4194 0.1934; neighbours 1 P at 1.50 Å, 1 Fe at 2.00 Å
O ×2 at 0.6416 0.6335 0.5044; neighbours 1 P at 1.53 Å, 2 Fe at 2.10–2.14 Å
O ×2 at 0.9739 0.2706 0.5481; neighbours 1 P at 1.50 Å, 1 Fe at 1.91 Å
O ×2 at 0.3167 0.0162 0.4398; neighbours 1 P at 1.50 Å, 1 Fe at 1.90 Å
O ×2 at 0.7271 0.6030 0.8338; neighbours 2 P at 1.57–1.60 Å
O ×2 at 0.1140 0.1674 0.0264; neighbours 1 P at 1.57 Å
Volume 120.4 Å³ per formula unit, formation energy -2.015 eV/atom

Fe2P3O12
Space group R-3c (No. 167), 102 atoms in the conventional cell
Cell: a = 8.625 Å, c = 21.330 Å
Fe ×12 at 0.3333 0.6667 0.3122; neighbours 6 O at 1.92–2.07 Å
P ×18 at 0.6667 0.6204 0.0833; neighbours 4 O at 1.50–1.55 Å
O ×36 at 0.0029 0.1834 0.0822; neighbours 1 P at 1.55 Å, 1 Fe at 2.07 Å
O ×36 at 0.9957 0.8056 0.3089; neighbours 1 P at 1.50 Å, 1 Fe at 1.92 Å
Volume 229.0 Å³ per formula unit, formation energy -1.771 eV/atom

Fe2P3O13
Space group P2_1 (No. 4), 36 atoms in the conventional cell
Cell: a = 6.187 Å, b = 11.782 Å, c = 7.732 Å, β = 106.39 °
Fe ×2 at 0.5492 0.6184 0.6017; neighbours 5 O at 1.87–2.01 Å
Fe ×2 at 0.0192 0.3859 0.9177; neighbours 5 O at 1.62–2.10 Å
P ×2 at 0.3888 0.3837 0.3377; neighbours 3 O at 1.46–1.48 Å
P ×2 at 0.0740 0.5861 0.6842; neighbours 4 O at 1.50–1.61 Å
P ×2 at 0.9031 0.6312 0.9785; neighbours 4 O at 1.50–1.62 Å
O ×2 at 0.2412 0.6418 0.6034; neighbours 1 P at 1.50 Å, 1 Fe at 1.93 Å
O ×2 at 0.0641 0.2261 0.8872; neighbours 1 P at 1.50 Å, 1 Fe at 1.93 Å
O ×2 at 0.1523 0.4694 0.7598; neighbours 1 P at 1.52 Å, 1 Fe at 1.93 Å
O ×2 at 0.9382 0.1642 0.1476; neighbours 2 P at 1.61 Å
O ×2 at 0.4264 0.4970 0.4186; neighbours 1 P at 1.46 Å, 1 Fe at 2.01 Å
O ×2 at 0.6632 0.6240 0.8528; neighbours 1 P at 1.53 Å, 1 Fe at 1.87 Å
O ×2 at 0.5633 0.7835 0.5424; neighbours 1 P at 1.48 Å, 1 Fe at 2.01 Å
O ×2 at 0.9799 0.5167 0.0618; neighbours 1 P at 1.51 Å, 1 Fe at 1.96 Å
O ×2 at 0.3013 0.3685 0.1428; neighbours 1 P at 1.46 Å, 1 Fe at 2.10 Å
O ×2 at 0.9623 0.3718 0.4000; neighbours 1 O at 1.20 Å
O ×2 at 0.7871 0.3844 0.2848; neighbours 1 O at 1.20 Å
O ×2 at 0.7603 0.3856 0.7910; neighbours 1 Fe at 1.62 Å
O ×2 at 0.8357 0.5876 0.5581; neighbours 1 P at 1.52 Å, 1 Fe at 1.93 Å
Volume 270.4 Å³ per formula unit, formation energy -1.722 eV/atom

FePO5
Space group C2/c (No. 15), 84 atoms in the conventional cell
Cell: a = 12.461 Å, b = 10.901 Å, c = 9.051 Å, β = 110.53 °
Fe ×4 at 0.0000 0.7419 0.2500; neighbours 6 O at 1.66–2.02 Å
Fe ×8 at 0.8027 0.5788 0.4195; neighbours 5 O at 1.86–2.16 Å
P ×8 at 0.3064 0.3601 0.3319; neighbours 4 O at 1.52–1.58 Å
P ×4 at 0.0000 0.4956 0.2500; neighbours 4 O at 1.50–1.57 Å
O ×8 at 0.9369 0.8496 0.3519; neighbours 1 P at 1.58 Å, 1 Fe at 1.83 Å
O ×4 at 0.0000 0.0977 0.2500
O ×8 at 0.3086 0.4299 0.4777; neighbours 1 P at 1.52 Å, 1 Fe at 1.92 Å
O ×8 at 0.2397 0.4281 0.1811; neighbours 1 P at 1.52 Å, 1 Fe at 1.86 Å
O ×8 at 0.0751 0.4163 0.3819; neighbours 1 P at 1.50 Å, 1 Fe at 1.91 Å
O ×8 at 0.8835 0.7416 0.0880; neighbours 1 Fe at 1.66 Å
O ×8 at 0.7566 0.7316 0.3233; neighbours 1 P at 1.52 Å, 1 Fe at 1.87 Å
O ×8 at 0.9335 0.5910 0.3148; neighbours 1 P at 1.57 Å, 2 Fe at 2.02–2.16 Å
Volume 95.9 Å³ per formula unit, formation energy -1.531 eV/atom

Fe7P8O32
Space group P1 (No. 1), 47 atoms in the conventional cell
Cell: a = 7.493 Å, b = 7.516 Å, c = 10.784 Å, α = 106.03 °, β = 105.91 °, γ = 100.89 °
Fe ×1 at 0.4655 0.4594 0.2270; neighbours 6 O at 1.91–2.16 Å
Fe ×1 at 0.0234 0.0253 0.7276; neighbours 6 O at 1.88–2.18 Å
Fe ×1 at 0.4798 0.9888 0.2736; neighbours 6 O at 1.93–2.17 Å
Fe ×1 at 0.5077 0.5095 0.7195; neighbours 6 O at 1.87–2.14 Å
Fe ×1 at 0.0393 0.5360 0.7757; neighbours 6 O at 1.92–2.15 Å
Fe ×1 at 0.9976 0.4736 0.2735; neighbours 6 O at 1.80–2.15 Å
Fe ×1 at 0.5362 0.0413 0.7732; neighbours 6 O at 1.89–2.17 Å
P ×1 at 0.7706 0.7698 0.4033; neighbours 4 O at 1.51–1.56 Å
P ×1 at 0.1130 0.6080 0.0958; neighbours 4 O at 1.49–1.57 Å
P ×1 at 0.3853 0.3857 0.9093; neighbours 4 O at 1.50–1.57 Å
P ×1 at 0.7256 0.2270 0.5909; neighbours 4 O at 1.50–1.58 Å
P ×1 at 0.2763 0.2781 0.4061; neighbours 4 O at 1.51–1.58 Å
P ×1 at 0.6214 0.1155 0.0990; neighbours 4 O at 1.51–1.57 Å
P ×1 at 0.8742 0.8740 0.8980; neighbours 4 O at 1.50–1.55 Å
P ×1 at 0.2229 0.7233 0.5898; neighbours 4 O at 1.51–1.57 Å
O ×1 at 0.7678 0.5612 0.3345; neighbours 1 P at 1.53 Å, 2 Fe at 2.12–2.15 Å
O ×1 at 0.4919 0.4912 0.0600; neighbours 1 P at 1.50 Å, 1 Fe at 1.94 Å
O ×1 at 0.9702 0.6434 0.1760; neighbours 1 P at 1.57 Å, 1 Fe at 1.87 Å
O ×1 at 0.1883 0.4613 0.1613; neighbours 1 P at 1.57 Å, 2 Fe at 2.01–2.11 Å
O ×1 at 0.8349 0.8364 0.5585; neighbours 1 P at 1.51 Å, 1 Fe at 1.93 Å
O ×1 at 0.5847 0.0841 0.6188; neighbours 1 P at 1.51 Å, 1 Fe at 1.89 Å
O ×1 at 0.5626 0.7685 0.3328; neighbours 1 P at 1.53 Å, 2 Fe at 2.07–2.16 Å
O ×1 at 0.9298 0.9270 0.3931; neighbours 1 P at 1.56 Å
O ×1 at 0.2172 0.2161 0.8842; neighbours 1 P at 1.52 Å, 1 Fe at 1.88 Å
O ×1 at 0.5203 0.3177 0.8301; neighbours 1 P at 1.56 Å, 2 Fe at 2.03–2.11 Å
O ×1 at 0.2726 0.7833 0.1252; neighbours 1 P at 1.49 Å, 1 Fe at 1.93 Å
O ×1 at 0.2830 0.0763 0.3385; neighbours 1 P at 1.51 Å, 1 Fe at 1.94 Å
O ×1 at 0.9407 0.2383 0.6696; neighbours 1 P at 1.58 Å, 2 Fe at 2.01–2.09 Å
O ×1 at 0.9627 0.9608 0.0572; neighbours 1 P at 1.55 Å
O ×1 at 0.6599 0.9690 0.1675; neighbours 1 P at 1.51 Å, 1 Fe at 2.00 Å
O ×1 at 0.3163 0.3241 0.5605; neighbours 1 P at 1.53 Å, 1 Fe at 1.87 Å
O ×1 at 0.6850 0.1799 0.4399; neighbours 1 P at 1.50 Å, 1 Fe at 1.97 Å
O ×1 at 0.3142 0.5225 0.8331; neighbours 1 P at 1.57 Å, 2 Fe at 2.01–2.14 Å
O ×1 at 0.0070 0.5132 0.9419; neighbours 1 P at 1.52 Å, 1 Fe at 1.92 Å
O ×1 at 0.0660 0.2931 0.3419; neighbours 1 P at 1.58 Å, 1 Fe at 1.80 Å
O ×1 at 0.7068 0.7116 0.8791; neighbours 1 P at 1.50 Å, 1 Fe at 1.95 Å
O ×1 at 0.7318 0.4402 0.6665; neighbours 1 P at 1.57 Å, 2 Fe at 2.03–2.15 Å
O ×1 at 0.4751 0.1922 0.1647; neighbours 1 P at 1.57 Å, 2 Fe at 1.96–2.17 Å
O ×1 at 0.7959 0.2835 0.1270; neighbours 1 P at 1.53 Å, 1 Fe at 1.86 Å
O ×1 at 0.0804 0.5847 0.6190; neighbours 1 P at 1.51 Å, 1 Fe at 1.92 Å
O ×1 at 0.4371 0.7317 0.6635; neighbours 1 P at 1.56 Å, 2 Fe at 2.04–2.17 Å
O ×1 at 0.4209 0.4310 0.3871; neighbours 1 P at 1.52 Å, 1 Fe at 1.91 Å
O ×1 at 0.0233 0.8159 0.8325; neighbours 1 P at 1.54 Å, 2 Fe at 2.06–2.18 Å
O ×1 at 0.1732 0.6786 0.4360; neighbours 1 P at 1.52 Å, 1 Fe at 1.91 Å
O ×1 at 0.8171 0.0197 0.8286; neighbours 1 P at 1.55 Å, 2 Fe at 2.08–2.12 Å
O ×1 at 0.5262 0.0256 0.9430; neighbours 1 P at 1.53 Å, 1 Fe at 1.89 Å
O ×1 at 0.2344 0.9388 0.6649; neighbours 1 P at 1.57 Å, 2 Fe at 2.03–2.11 Å
Volume 537.9 Å³ per formula unit, formation energy -2.033 eV/atom

FeP4O12
Space group C2/c (No. 15), 68 atoms in the conventional cell
Cell: a = 11.566 Å, b = 8.715 Å, c = 9.408 Å, β = 116.32 °
Fe ×4 at 0.7500 0.2500 0.0000; neighbours 6 O at 1.97–2.01 Å
P ×8 at 0.5055 0.2118 0.4584; neighbours 4 O at 1.49–1.59 Å
P ×8 at 0.3063 0.0127 0.8060; neighbours 4 O at 1.47–1.60 Å
O ×8 at 0.4804 0.3501 0.1293; neighbours 1 P at 1.51 Å
O ×8 at 0.7401 0.9139 0.3507; neighbours 1 P at 1.47 Å, 1 Fe at 1.97 Å
O ×8 at 0.4402 0.2348 0.5623; neighbours 1 P at 1.49 Å, 1 Fe at 2.01 Å
O ×8 at 0.4350 0.9223 0.8358; neighbours 2 P at 1.59 Å
O ×8 at 0.7823 0.0928 0.1663; neighbours 1 P at 1.48 Å, 1 Fe at 1.99 Å
O ×8 at 0.6447 0.8593 0.0584; neighbours 2 P at 1.59 Å
Volume 212.5 Å³ per formula unit, formation energy -2.114 eV/atom